# Nb3Fe polymorphs (calculated, ±3 kJ/mol)

A) P4/mmm, 64.2 Å³ per formula unit, energy above the lowest 0.0 kJ/mol
   Nb: 4 Fe at 2.75 Å, 10 Nb at 2.75–3.20 Å
   Nb: 10 Nb at 2.75–3.20 Å, 4 Fe at 3.17 Å
   Fe: 12 Nb at 2.75–3.17 Å, 2 Fe at 3.20 Å

B) Fm-3m, 63.9 Å³ per formula unit, energy above the lowest 1.6 kJ/mol
   Nb: 8 Nb at 2.75 Å, 6 Fe at 3.17 Å
   Nb: 10 Nb at 2.75–3.17 Å, 4 Fe at 2.75 Å
   Fe: 14 Nb at 2.75–3.17 Å

C) I4/mmm, 66.4 Å³ per formula unit, energy above the lowest 70.1 kJ/mol
   Nb: 4 Fe at 2.69 Å, 12 Nb at 2.98–3.80 Å
   Nb: 12 Nb at 2.69–3.80 Å, 4 Fe at 2.98 Å
   Fe: 12 Nb at 2.69–2.98 Å

* * *

# Li3Fe3NbO8 polymorphs (±2 kcal/mol)

1) P-1, 149.3 Å³ per formula unit, relative energy 0.3 kcal/mol; a = 5.873 Å, b = 5.936 Å, c = 5.964 Å, α = 119.5 °, β = 119.2 °, γ = 90.4 °
   Li: 6 O at 2.05–2.27 Å
   Nb: 6 O at 1.99–2.02 Å
   Fe: 6 O at 1.98–2.15 Å
   O: 2 to 3 Fe at 1.98–2.15 Å, 2 to 3 Li at 2.05–2.27 Å, 0 to 1 Nb at 1.99–2.02 Å
2) R-3m, 150.7 Å³ per formula unit, relative energy 0.0 kcal/mol; a = 5.976 Å, c = 14.615 Å
   Li: 6 O at 2.15–2.20 Å
   Nb: 6 O at 1.98 Å
   Fe: 6 O at 2.03–2.08 Å
   O: 2 to 3 Fe at 2.03–2.08 Å, 2 to 3 Li at 2.15–2.20 Å, 0 to 1 Nb at 1.98 Å

* * *

# Relaxed crystal structures (±5 kJ/mol per atom)

### LiFeNbO4
Space group P-1 (No. 2), 28 atoms in the conventional cell
Cell: a = 6.095 Å, b = 6.099 Å, c = 10.440 Å, α = 90.54 °, β = 106.56 °, γ = 119.37 °
Li ×2 at 0.8866 0.6702 0.0718
Li ×2 at 0.9043 0.1853 0.5723
Nb ×2 at 0.9954 0.2302 0.2306
Nb ×2 at 0.4978 0.7670 0.2703
Fe ×2 at 0.4940 0.7474 0.7482
Fe ×1 at 0.5000 0.5000 0.5000
Fe ×1 at 0.5000 0.0000 0.0000
O ×2 at 0.7610 0.3507 0.1433
O ×2 at 0.7466 0.8330 0.6352
O ×2 at 0.2986 0.8808 0.1323
O ×2 at 0.2911 0.3751 0.6416
O ×2 at 0.7612 0.1125 0.3631
O ×2 at 0.7510 0.6023 0.8610
O ×2 at 0.7566 0.8872 0.1404
O ×2 at 0.7562 0.3849 0.6393
Volume 79.7 Å³ per formula unit, formation energy -1573 kJ/mol

### Cs2Se
Space group Pnma (No. 62), 12 atoms in the conventional cell
Cell: a = 8.760 Å, b = 5.434 Å, c = 10.692 Å
Cs ×4 at 0.0294 0.2500 0.3232
Cs ×4 at 0.1476 0.2500 0.9274
Se ×4 at 0.2444 0.2500 0.6127
Volume 127.3 Å³ per formula unit, formation energy -374 kJ/mol

### LiMnP3O9
Space group P2_12_12_1 (No. 19), 56 atoms in the conventional cell
Cell: a = 8.405 Å, b = 8.623 Å, c = 8.711 Å
Li ×4 at 0.1524 0.6383 0.8838
Mn ×4 at 0.3722 0.6424 0.1615
P ×4 at 0.4730 0.1781 0.6821
P ×4 at 0.1907 0.9774 0.6890
P ×4 at 0.3004 0.6938 0.5621
O ×4 at 0.3721 0.3046 0.6188
O ×4 at 0.6061 0.1226 0.5844
O ×4 at 0.9092 0.6086 0.8651
O ×4 at 0.1569 0.3613 0.9068
O ×4 at 0.3082 0.4024 0.1577
O ×4 at 0.2698 0.1347 0.0478
O ×4 at 0.0392 0.2718 0.1549
O ×4 at 0.3716 0.1187 0.3182
O ×4 at 0.1371 0.9630 0.2346
Volume 157.8 Å³ per formula unit, formation energy -3411 kJ/mol

### Pt2Al3
Space group P-3m1 (No. 164), 10 atoms in the conventional cell
Cell: a = 4.079 Å, c = 11.005 Å
Al ×2 at 0.3333 0.6667 0.3334
Al ×1 at 0.0000 0.0000 0.5000
Al ×1 at 0.0000 0.0000 0.0000
Al ×2 at 0.0000 0.0000 0.7741
Pt ×2 at 0.3333 0.6667 0.5843
Pt ×2 at 0.3333 0.6667 0.1009
Volume 79.3 Å³ per formula unit, formation energy -276 kJ/mol

* * *

# Mg14FeNbO16 polymorphs (±7 meV/atom)

1) Pmmm, 303.6 Å³ per formula unit, energy above the lowest 1 meV/atom; a = 4.245 Å, b = 8.437 Å, c = 8.477 Å
   Mg: 6 O at 2.02–2.16 Å
   Nb: 6 O at 2.12–2.22 Å
   Fe: 6 O at 2.02–2.20 Å
   O: 4 to 6 Mg at 2.02–2.16 Å, 0 to 2 Fe at 2.02–2.20 Å, 0 to 2 Nb at 2.12–2.22 Å

2) P4/mmm, 303.5 Å³ per formula unit, energy above the lowest 0 meV/atom; a = 8.468 Å, c = 4.232 Å
   Mg: 6 O at 2.02–2.16 Å
   Nb: 6 O at 2.12–2.21 Å
   Fe: 6 O at 2.12–2.16 Å
   O: 4 to 6 Mg at 2.02–2.16 Å, 0 to 2 Fe at 2.12–2.16 Å, 0 to 2 Nb at 2.12–2.21 Å

* * *

# Relaxed crystal structure (±5 kJ/mol per atom)

### NbFe4Si
Space group P-3m1 (No. 164), 12 atoms in the conventional cell
Cell: a = 4.826 Å, c = 7.474 Å
Nb ×2 at 0.3333 0.6667 0.9232; neighbours 1 Si at 2.73 Å, 12 Fe at 2.76–2.84 Å, 3 Nb at 3.01 Å
Fe ×1 at 0.0000 0.0000 0.0000; neighbours 6 Fe at 2.39 Å, 6 Nb at 2.84 Å
Fe ×1 at 0.0000 0.0000 0.5000; neighbours 6 Fe at 2.31 Å, 6 Si at 2.82 Å
Fe ×6 at 0.8289 0.1711 0.7430; neighbours 6 Fe at 2.31–2.48 Å, 3 Si at 2.62–2.78 Å, 3 Nb at 2.76–2.84 Å
Si ×2 at 0.6667 0.3333 0.4424; neighbours 12 Fe at 2.62–2.82 Å, 1 Nb at 2.73 Å
Volume 75.4 Å³ per formula unit, formation energy 4 kJ/mol

* * *

# Relaxed crystal structures (±0.05 eV/atom)

### Mn3FeNb8O24
Space group P2 (No. 3), 36 atoms in the conventional cell
Cell: a = 5.059 Å, b = 5.743 Å, c = 14.339 Å, β = 90.16 °
Mn ×1; neighbours 6 O at 2.13–2.21 Å
Mn ×1; neighbours 6 O at 2.12–2.20 Å
Mn ×1; neighbours 6 O at 2.13–2.21 Å
Nb ×2; neighbours 6 O at 1.80–2.28 Å
Nb ×2; neighbours 6 O at 1.80–2.27 Å
Nb ×2; neighbours 6 O at 1.80–2.28 Å
Nb ×2; neighbours 6 O at 1.80–2.28 Å
Fe ×1; neighbours 6 O at 2.11–2.14 Å
O ×2; neighbours 3 Nb at 1.94–2.28 Å
O ×2; neighbours 3 Nb at 1.95–2.28 Å
O ×2; neighbours 3 Nb at 1.95–2.27 Å
O ×2; neighbours 3 Nb at 1.95–2.28 Å
O ×2; neighbours 2 Nb at 1.92–2.08 Å, 1 Fe at 2.11 Å
O ×2; neighbours 2 Nb at 1.91–2.07 Å, 1 Mn at 2.13 Å
O ×2; neighbours 2 Nb at 1.91–2.08 Å, 1 Mn at 2.12 Å
O ×2; neighbours 2 Nb at 1.91–2.08 Å, 1 Mn at 2.13 Å
O ×2; neighbours 1 Nb at 1.80 Å, 2 Mn at 2.15–2.21 Å
O ×2; neighbours 1 Nb at 1.80 Å, 1 Fe at 2.11 Å, 1 Mn at 2.20 Å
O ×2; neighbours 1 Nb at 1.80 Å, 2 Mn at 2.15–2.21 Å
O ×2; neighbours 1 Nb at 1.80 Å, 1 Fe at 2.14 Å, 1 Mn at 2.15 Å
Volume 416.6 Å³ per formula unit, formation energy -2.713 eV/atom

### RbCaH3
Space group Pm-3m (No. 221), 5 atoms in the conventional cell
Cell: a = 4.487 Å
Rb ×1; neighbours 12 H at 3.17 Å
Ca ×1; neighbours 6 H at 2.24 Å
H ×3; neighbours 2 Ca at 2.24 Å, 4 Rb at 3.17 Å
Volume 90.3 Å³ per formula unit, formation energy -0.475 eV/atom
Same arrangement of atoms: BaYbO3, CeGaO3, HoSiO3, CsPdF3

### Mg14BiSiO16
Space group Pm (No. 6), 32 atoms in the conventional cell
Cell: a = 4.493 Å, b = 8.333 Å, c = 8.805 Å, β = 90.33 °
Mg ×1; neighbours 6 O at 1.96–2.34 Å
Mg ×1; neighbours 6 O at 1.90–2.38 Å
Mg ×2; neighbours 5 O at 1.92–2.24 Å
Mg ×2; neighbours 6 O at 2.08–2.25 Å
Mg ×1; neighbours 6 O at 2.04–2.29 Å
Mg ×1; neighbours 6 O at 2.02–2.49 Å
Mg ×1; neighbours 6 O at 2.05–2.51 Å
Mg ×1; neighbours 6 O at 2.01–2.50 Å
Mg ×2; neighbours 6 O at 1.99–2.54 Å
Mg ×2; neighbours 6 O at 2.04–2.30 Å
Si ×1; neighbours 4 O at 1.58–1.72 Å
Bi ×1; neighbours 6 O at 2.16–2.91 Å
O ×1; neighbours 1 Si at 1.72 Å, 5 Mg at 2.21–2.34 Å
O ×1; neighbours 5 Mg at 1.90–2.49 Å, 1 Bi at 2.63 Å
O ×1; neighbours 5 Mg at 1.96–2.32 Å
O ×1; neighbours 5 Mg at 1.90–2.49 Å, 1 Bi at 2.57 Å
O ×2; neighbours 6 Mg at 2.06–2.25 Å
O ×2; neighbours 6 Mg at 2.05–2.26 Å
O ×1; neighbours 1 Si at 1.63 Å, 4 Mg at 2.16–2.51 Å
O ×1; neighbours 4 Mg at 2.15–2.50 Å, 2 Bi at 2.16–2.34 Å
O ×1; neighbours 6 Mg at 2.04–2.26 Å
O ×1; neighbours 6 Mg at 2.07–2.38 Å
O ×2; neighbours 1 Si at 1.58 Å, 3 Mg at 1.92–2.54 Å, 1 Bi at 2.91 Å
O ×2; neighbours 6 Mg at 2.02–2.25 Å
Volume 329.7 Å³ per formula unit, formation energy -2.725 eV/atom